Crystal structure (calculated, ±0.03 eV per atom)

Na2ZnInPS2O12
Space group Cc (No. 9), 228 atoms in the conventional cell
Cell: a = 15.171 Å, b = 8.774 Å, c = 21.933 Å, β = 90.14 °
Na ×4 at 0.6758 0.6920 0.2370; neighbours 7 O at 2.30–2.62 Å
Na ×4 at 0.5173 0.1754 0.5897; neighbours 8 O at 2.35–2.90 Å
Na ×4 at 0.4876 0.1674 0.9059; neighbours 7 O at 2.31–2.50 Å
Na ×4 at 0.0116 0.9895 0.4971; neighbours 6 O at 2.32–2.63 Å
Na ×4 at 0.3364 0.9876 0.8300; neighbours 6 O at 2.32–2.50 Å
Na ×4 at 0.6762 0.0343 0.1625; neighbours 6 O at 2.33–2.72 Å
Zn ×4 at 0.9939 0.9978 0.3522; neighbours 6 O at 2.01–2.35 Å
Zn ×4 at 0.3333 0.0089 0.6839; neighbours 6 O at 1.97–2.30 Å
Zn ×4 at 0.6671 0.9695 0.0177; neighbours 6 O at 1.99–2.25 Å
In ×4 at 0.5029 0.5042 0.6504; neighbours 6 O at 2.06–2.18 Å
In ×4 at 0.3303 0.0024 0.9820; neighbours 6 O at 2.01–2.20 Å
In ×4 at 0.6632 0.0050 0.3171; neighbours 6 O at 2.02–2.23 Å
P ×4 at 0.4954 0.8022 0.2526; neighbours 4 O at 1.52–1.56 Å
P ×4 at 0.1865 0.8497 0.5891; neighbours 4 O at 1.52–1.56 Å
P ×4 at 0.5165 0.8398 0.9247; neighbours 4 O at 1.51–1.56 Å
S ×4 at 0.6468 0.3484 0.2517; neighbours 4 O at 1.45–1.48 Å
S ×4 at 0.8488 0.8516 0.2512; neighbours 4 O at 1.44–1.49 Å
S ×4 at 0.3303 0.3019 0.5855; neighbours 4 O at 1.45–1.49 Å
S ×4 at 0.4819 0.8480 0.5764; neighbours 4 O at 1.46–1.48 Å
S ×4 at 0.6713 0.2887 0.9133; neighbours 4 O at 1.45–1.49 Å
S ×4 at 0.8181 0.8482 0.9175; neighbours 4 O at 1.44–1.50 Å
O ×4 at 0.4921 0.7063 0.3106; neighbours 1 P at 1.53 Å, 1 Zn at 2.04 Å, 1 Na at 2.37 Å
O ×4 at 0.5870 0.3866 0.3006; neighbours 1 S at 1.45 Å, 1 Zn at 2.06 Å
O ×4 at 0.8929 0.8976 0.3066; neighbours 1 S at 1.44 Å, 1 Zn at 2.03 Å
O ×4 at 0.5135 0.2994 0.6961; neighbours 1 P at 1.55 Å, 1 In at 2.06 Å, 2 Na at 2.57–2.62 Å
O ×4 at 0.8946 0.0972 0.6960; neighbours 1 S at 1.47 Å, 1 In at 2.09 Å
O ×4 at 0.6037 0.6337 0.6915; neighbours 1 S at 1.48 Å, 1 In at 2.11 Å
O ×4 at 0.3188 0.2214 0.6431; neighbours 1 S at 1.46 Å, 1 Zn at 2.08 Å
O ×4 at 0.4303 0.9334 0.6211; neighbours 1 S at 1.46 Å, 1 Zn at 2.12 Å, 1 Na at 2.59 Å
O ×4 at 0.2338 0.8975 0.6471; neighbours 1 P at 1.52 Å, 1 Zn at 1.97 Å, 1 Na at 2.30 Å
O ×4 at 0.3437 0.8050 0.0347; neighbours 1 S at 1.47 Å, 1 In at 2.09 Å, 1 Na at 2.90 Å
O ×4 at 0.2340 0.0996 0.0316; neighbours 1 P at 1.52 Å, 1 In at 2.01 Å
O ×4 at 0.4441 0.1281 0.0147; neighbours 1 S at 1.48 Å, 1 In at 2.17 Å, 1 Na at 2.50 Å
O ×4 at 0.6791 0.1699 0.9588; neighbours 1 S at 1.45 Å, 1 Zn at 2.19 Å
O ×4 at 0.7713 0.8838 0.9729; neighbours 1 S at 1.44 Å, 1 Zn at 2.01 Å
O ×4 at 0.5579 0.8679 0.9874; neighbours 1 P at 1.53 Å, 1 Zn at 1.99 Å, 1 Na at 2.36 Å
O ×4 at 0.6790 0.7768 0.3508; neighbours 1 S at 1.49 Å, 1 In at 2.15 Å, 1 Na at 2.60 Å
O ×4 at 0.5684 0.0683 0.3767; neighbours 1 P at 1.54 Å, 1 In at 2.02 Å, 1 Na at 2.49 Å
O ×4 at 0.7728 0.0989 0.3626; neighbours 1 S at 1.46 Å, 1 In at 2.10 Å
O ×4 at 0.5859 0.6338 0.4190; neighbours 1 S at 1.47 Å, 2 Na at 2.31–2.41 Å, 1 Zn at 2.35 Å
O ×4 at 0.5116 0.3296 0.4129; neighbours 1 P at 1.51 Å, 1 Zn at 2.01 Å, 1 Na at 2.32 Å
O ×4 at 0.9075 0.0880 0.4202; neighbours 1 S at 1.47 Å, 1 Zn at 2.14 Å, 2 Na at 2.46–2.49 Å
O ×4 at 0.4141 0.3904 0.5866; neighbours 1 S at 1.49 Å, 1 In at 2.18 Å, 2 Na at 2.45–2.61 Å
O ×4 at 0.4796 0.6825 0.5859; neighbours 1 S at 1.47 Å, 1 In at 2.14 Å, 1 Na at 2.63 Å
O ×4 at 0.0928 0.9225 0.5859; neighbours 1 P at 1.56 Å, 1 In at 2.09 Å, 2 Na at 2.37–2.45 Å
O ×4 at 0.4126 0.1023 0.7458; neighbours 1 P at 1.52 Å, 1 Zn at 1.99 Å, 1 Na at 2.40 Å
O ×4 at 0.3387 0.8144 0.7499; neighbours 1 S at 1.46 Å, 1 Zn at 2.24 Å, 2 Na at 2.32–2.49 Å
O ×4 at 0.2256 0.0557 0.7553; neighbours 1 S at 1.46 Å, 1 Zn at 2.30 Å, 2 Na at 2.34–2.42 Å
O ×4 at 0.2426 0.9022 0.9170; neighbours 1 S at 1.47 Å, 1 In at 2.14 Å, 1 Na at 2.50 Å
O ×4 at 0.3279 0.1792 0.9111; neighbours 1 S at 1.50 Å, 1 In at 2.20 Å, 2 Na at 2.43–2.45 Å
O ×4 at 0.4240 0.9157 0.9208; neighbours 1 P at 1.56 Å, 1 In at 2.10 Å, 2 Na at 2.43–2.47 Å
O ×4 at 0.7557 0.0982 0.0752; neighbours 1 S at 1.45 Å, 1 Zn at 2.16 Å, 1 Na at 2.33 Å
O ×4 at 0.6724 0.8238 0.0903; neighbours 1 P at 1.54 Å, 1 Zn at 2.04 Å, 2 Na at 2.35–2.43 Å
O ×4 at 0.5728 0.0960 0.0787; neighbours 1 S at 1.46 Å, 1 Zn at 2.25 Å, 2 Na at 2.47–2.54 Å
O ×4 at 0.5785 0.9059 0.2530; neighbours 1 P at 1.56 Å, 1 In at 2.09 Å, 2 Na at 2.41–2.72 Å
O ×4 at 0.6731 0.1866 0.2539; neighbours 1 S at 1.48 Å, 1 In at 2.12 Å, 1 Na at 2.41 Å
O ×4 at 0.7587 0.9196 0.2480; neighbours 1 S at 1.49 Å, 1 In at 2.23 Å, 2 Na at 2.37–2.47 Å
Volume 243.3 Å³ per formula unit, formation energy -38.42 eV per formula unit